## Crystal structures (calculated, from a machine-learned potential, ±0.03 eV/atom)

LiCrPO4
Space group P2_1/c (No. 14), 56 atoms in the conventional cell
Cell: a = 5.422 Å, b = 10.921 Å, c = 9.757 Å, β = 93.50 °
Li ×4 at 0.6306 0.1095 0.9900; neighbours 4 O at 1.92–2.19 Å
Li ×4 at 0.9341 0.6347 0.6966; neighbours 5 O at 2.01–2.42 Å
Cr ×4 at 0.3540 0.8790 0.7031; neighbours 5 O at 1.98–2.53 Å
Cr ×4 at 0.1071 0.3728 0.9528; neighbours 5 O at 1.98–2.50 Å
P ×4 at 0.3701 0.6295 0.8851; neighbours 4 O at 1.52–1.56 Å
P ×4 at 0.1227 0.3793 0.6325; neighbours 4 O at 1.52–1.55 Å
O ×4 at 0.4362 0.7966 0.5162; neighbours 1 P at 1.54 Å, 1 Li at 2.08 Å, 1 Cr at 2.11 Å
O ×4 at 0.4055 0.0491 0.6371; neighbours 1 P at 1.53 Å, 2 Cr at 1.99–2.50 Å
O ×4 at 0.2964 0.7086 0.7614; neighbours 1 P at 1.52 Å, 1 Cr at 1.98 Å, 1 Li at 2.18 Å
O ×4 at 0.3471 0.4580 0.6073; neighbours 1 P at 1.52 Å, 2 Li at 1.92–2.10 Å, 1 Cr at 2.53 Å
O ×4 at 0.1325 0.5525 0.9062; neighbours 1 P at 1.56 Å, 2 Cr at 2.02–2.11 Å, 1 Li at 2.42 Å
O ×4 at 0.1915 0.3028 0.7634; neighbours 1 P at 1.55 Å, 1 Li at 2.01 Å, 1 Cr at 2.08 Å
O ×4 at 0.0553 0.2997 0.5057; neighbours 1 P at 1.54 Å, 1 Cr at 1.98 Å, 1 Li at 2.10 Å
O ×4 at 0.1141 0.9536 0.8424; neighbours 1 P at 1.55 Å, 2 Li at 2.03–2.19 Å, 1 Cr at 2.10 Å
Volume 72.1 Å³ per formula unit, formation energy -2.443 eV/atom

LiCrPO4
Space group P2_1/c (No. 14), 84 atoms in the conventional cell
Cell: a = 9.253 Å, b = 6.483 Å, c = 18.508 Å, β = 119.98 °
Li ×4 at 0.1674 0.0209 0.9171; neighbours 3 O at 1.96 Å
Li ×4 at 0.8337 0.9784 0.5837; neighbours 3 O at 1.96 Å
Li ×4 at 0.4999 0.8578 0.2500; neighbours 3 O at 1.90 Å
Cr ×4 at 0.8924 0.7497 0.3924; neighbours 5 O at 1.98–2.38 Å
Cr ×4 at 0.2151 0.7495 0.8037; neighbours 5 O at 1.98–2.38 Å
Cr ×4 at 0.3926 0.7492 0.0538; neighbours 5 O at 1.98–2.38 Å
P ×4 at 0.8602 0.2505 0.4062; neighbours 4 O at 1.53 Å
P ×4 at 0.1876 0.2489 0.7739; neighbours 4 O at 1.53 Å
P ×4 at 0.4523 0.2504 0.0699; neighbours 4 O at 1.53 Å
O ×4 at 0.0663 0.5601 0.6131; neighbours 1 P at 1.53 Å, 1 Li at 1.96 Å, 1 Cr at 2.06 Å
O ×4 at 0.0666 0.9403 0.6123; neighbours 1 P at 1.53 Å, 1 Li at 1.96 Å, 1 Cr at 2.06 Å
O ×4 at 0.4047 0.7484 0.9501; neighbours 1 P at 1.54 Å, 2 Cr at 1.98–2.38 Å
O ×4 at 0.2258 0.0592 0.8298; neighbours 1 P at 1.53 Å, 1 Li at 1.96 Å, 1 Cr at 2.06 Å
O ×4 at 0.2254 0.4395 0.8293; neighbours 1 P at 1.53 Å, 1 Li at 1.96 Å, 1 Cr at 2.06 Å
O ×4 at 0.7080 0.7518 0.2701; neighbours 1 P at 1.54 Å, 1 Li at 1.90 Å, 1 Cr at 2.04 Å
O ×4 at 0.9001 0.2516 0.4977; neighbours 1 P at 1.54 Å, 2 Cr at 1.98–2.38 Å
O ×4 at 0.5401 0.2514 0.1661; neighbours 1 P at 1.54 Å, 1 Li at 1.90 Å, 1 Cr at 2.04 Å
O ×4 at 0.3398 0.4395 0.0331; neighbours 1 P at 1.53 Å, 1 Li at 1.96 Å, 1 Cr at 2.06 Å
O ×4 at 0.0046 0.2489 0.7024; neighbours 1 P at 1.54 Å, 2 Cr at 1.98–2.38 Å
O ×4 at 0.6680 0.2510 0.3540; neighbours 1 P at 1.54 Å, 1 Li at 1.90 Å, 1 Cr at 2.04 Å
O ×4 at 0.3423 0.0593 0.0335; neighbours 1 P at 1.53 Å, 1 Li at 1.96 Å, 1 Cr at 2.06 Å
Volume 80.1 Å³ per formula unit, formation energy -2.409 eV/atom

* * *

## Crystal structures (±3 kJ/mol per atom)

Li3Cr2P3O12
Space group C2/c (No. 15), 80 atoms in the conventional cell
Cell: a = 14.600 Å, b = 8.543 Å, c = 8.382 Å, β = 123.51 °
Li ×8 at 0.8122 0.8726 0.6954; neighbours 4 O at 1.93–2.15 Å
Li ×4 at 0.5000 0.1324 0.7500; neighbours 6 O at 2.05–2.48 Å
Cr ×8 at 0.3939 0.2473 0.3642; neighbours 6 O at 1.91–2.00 Å
P ×4 at 0.5000 0.5427 0.2500; neighbours 4 O at 1.52–1.55 Å
P ×8 at 0.6391 0.8844 0.0437; neighbours 4 O at 1.50–1.55 Å
O ×8 at 0.5410 0.1630 0.5538; neighbours 1 P at 1.54 Å, 1 Cr at 1.97 Å, 1 Li at 2.05 Å
O ×8 at 0.2637 0.7966 0.2904; neighbours 1 P at 1.53 Å, 1 Li at 1.96 Å, 1 Cr at 1.96 Å
O ×8 at 0.0634 0.9492 0.1873; neighbours 1 P at 1.52 Å, 1 Cr at 1.96 Å, 1 Li at 2.15 Å
O ×8 at 0.6610 0.9365 0.5726; neighbours 1 P at 1.55 Å, 2 Li at 1.93–2.48 Å, 1 Cr at 1.96 Å
O ×8 at 0.3832 0.1475 0.1509; neighbours 1 P at 1.50 Å, 1 Cr at 1.91 Å
O ×8 at 0.5901 0.6519 0.4061; neighbours 1 P at 1.55 Å, 1 Cr at 2.00 Å, 2 Li at 2.04–2.22 Å
Volume 217.9 Å³ per formula unit, formation energy -4939 kJ/mol

---

LiCrP5O15
Space group Pc (No. 7), 44 atoms in the conventional cell
Cell: a = 5.034 Å, b = 10.857 Å, c = 12.576 Å, β = 109.72 °
Li ×2 at 0.9432 0.5405 0.4050; neighbours 3 O at 1.82–1.89 Å
Cr ×2 at 0.0602 0.9995 0.5118; neighbours 6 O at 1.95–1.97 Å
P ×2 at 0.6231 0.8397 0.5898; neighbours 4 O at 1.48–1.59 Å
P ×2 at 0.4973 0.1611 0.4359; neighbours 4 O at 1.49–1.60 Å
P ×2 at 0.3790 0.5831 0.8463; neighbours 4 O at 1.47–1.63 Å
P ×2 at 0.0599 0.9743 0.7624; neighbours 4 O at 1.48–1.59 Å
P ×2 at 0.4893 0.5935 0.6330; neighbours 4 O at 1.47–1.57 Å
O ×2 at 0.4605 0.6464 0.7437; neighbours 2 P at 1.56–1.63 Å
O ×2 at 0.0215 0.9530 0.3562; neighbours 1 P at 1.48 Å, 1 Cr at 1.97 Å
O ×2 at 0.7969 0.8845 0.7137; neighbours 2 P at 1.58 Å
O ×2 at 0.3786 0.8938 0.0188; neighbours 1 P at 1.49 Å, 1 Cr at 1.96 Å
O ×2 at 0.7997 0.8642 0.9534; neighbours 1 P at 1.49 Å, 1 Cr at 1.95 Å
O ×2 at 0.1013 0.9555 0.1679; neighbours 1 P at 1.48 Å, 1 Cr at 1.97 Å
O ×2 at 0.3177 0.8604 0.5685; neighbours 1 P at 1.49 Å, 1 Cr at 1.96 Å
O ×2 at 0.6630 0.4725 0.6544; neighbours 1 P at 1.55 Å
O ×2 at 0.3139 0.1193 0.3110; neighbours 2 P at 1.58 Å
O ×2 at 0.0713 0.4369 0.3112; neighbours 1 P at 1.48 Å, 1 Li at 1.89 Å
O ×2 at 0.4574 0.3035 0.4331; neighbours 2 P at 1.56–1.60 Å
O ×2 at 0.5764 0.5183 0.3936; neighbours 1 P at 1.47 Å, 1 Li at 1.82 Å
O ×2 at 0.6715 0.6950 0.6003; neighbours 2 P at 1.57 Å
O ×2 at 0.2186 0.4354 0.0457; neighbours 1 P at 1.47 Å, 1 Li at 1.86 Å
O ×2 at 0.7496 0.8873 0.5071; neighbours 1 P at 1.48 Å, 1 Cr at 1.97 Å
Volume 323.5 Å³ per formula unit, formation energy -4893 kJ/mol

---

Li4CrP3O12
Space group P1 (No. 1), 60 atoms in the conventional cell
Cell: a = 6.909 Å, b = 7.450 Å, c = 12.960 Å, α = 93.49 °, β = 90.62 °, γ = 102.28 °
Li ×1 at 0.0357 0.7596 0.3874; neighbours 4 O at 1.95–2.13 Å
Li ×1 at 0.0862 0.8082 0.8889; neighbours 5 O at 1.91–2.38 Å
Li ×1 at 0.6039 0.7975 0.3905; neighbours 5 O at 1.94–2.35 Å
Li ×1 at 0.5871 0.8305 0.8979; neighbours 4 O at 1.95–2.48 Å
Li ×1 at 0.3283 0.5164 0.9890; neighbours 4 O at 1.99–2.04 Å
Li ×1 at 0.2642 0.5175 0.4959; neighbours 6 O at 2.07–2.39 Å
Li ×1 at 0.8169 0.4792 0.5029; neighbours 4 O at 1.96–2.04 Å
Li ×1 at 0.7761 0.4933 0.0011; neighbours 6 O at 2.01–2.39 Å
Li ×1 at 0.4057 0.1769 0.1116; neighbours 4 O at 1.89–2.05 Å
Li ×1 at 0.4156 0.1714 0.6137; neighbours 5 O at 1.86–2.47 Å
Li ×1 at 0.0093 0.2695 0.1013; neighbours 4 O at 1.92–2.06 Å
Li ×1 at 0.0269 0.2372 0.6304; neighbours 4 O at 1.94–2.04 Å
Cr ×1 at 0.7223 0.3895 0.2703; neighbours 4 O at 1.61–1.82 Å
Cr ×1 at 0.7163 0.3928 0.7597; neighbours 4 O at 1.60–1.83 Å
Cr ×1 at 0.3674 0.1697 0.3701; neighbours 4 O at 1.60–1.83 Å
P ×1 at 0.0381 0.8529 0.1120; neighbours 4 O at 1.48–1.60 Å
P ×1 at 0.0426 0.8271 0.6201; neighbours 4 O at 1.48–1.61 Å
P ×1 at 0.6136 0.8235 0.1250; neighbours 4 O at 1.47–1.62 Å
P ×1 at 0.6067 0.8287 0.6123; neighbours 4 O at 1.47–1.62 Å
P ×1 at 0.2664 0.6219 0.2227; neighbours 4 O at 1.48–1.62 Å
P ×1 at 0.2831 0.6182 0.7344; neighbours 4 O at 1.48–1.62 Å
P ×1 at 0.3851 0.1628 0.8882; neighbours 4 O at 1.49–1.57 Å
P ×1 at 0.9299 0.1416 0.3985; neighbours 4 O at 1.51–1.56 Å
P ×1 at 0.9480 0.1647 0.8734; neighbours 4 O at 1.49–1.57 Å
O ×1 at 0.3905 0.9611 0.3779; neighbours 1 Cr at 1.60 Å, 1 Li at 2.11 Å
O ×1 at 0.3724 0.9642 0.9042; neighbours 1 P at 1.49 Å, 2 Li at 1.95–2.07 Å
O ×1 at 0.8687 0.9423 0.4221; neighbours 1 P at 1.51 Å, 2 Li at 1.94–2.00 Å
O ×1 at 0.8596 0.9646 0.8802; neighbours 1 P at 1.49 Å, 2 Li at 1.96–2.15 Å
O ×1 at 0.1615 0.7905 0.2024; neighbours 2 P at 1.59–1.61 Å
O ×1 at 0.0158 0.7183 0.0212; neighbours 1 P at 1.48 Å, 2 Li at 1.91–2.09 Å
O ×1 at 0.1230 0.7466 0.7210; neighbours 2 P at 1.61 Å, 1 Li at 2.22 Å
O ×1 at 0.0534 0.6938 0.5303; neighbours 1 P at 1.50 Å, 3 Li at 1.95–2.19 Å
O ×1 at 0.8317 0.8351 0.1695; neighbours 2 P at 1.59 Å
O ×1 at 0.5779 0.6949 0.0299; neighbours 1 P at 1.50 Å, 3 Li at 1.99–2.26 Å
O ×1 at 0.4983 0.7209 0.2205; neighbours 2 P at 1.62 Å, 1 Li at 2.31 Å
O ×1 at 0.8221 0.8148 0.6527; neighbours 2 P at 1.57–1.60 Å
O ×1 at 0.5378 0.6945 0.5227; neighbours 1 P at 1.49 Å, 2 Li at 1.94–2.07 Å
O ×1 at 0.4895 0.7536 0.7135; neighbours 2 P at 1.60–1.62 Å, 1 Li at 2.48 Å
O ×1 at 0.2212 0.5819 0.3314; neighbours 1 P at 1.48 Å, 2 Li at 2.13–2.24 Å
O ×1 at 0.2843 0.5899 0.8463; neighbours 1 P at 1.48 Å, 2 Li at 2.00–2.38 Å
O ×1 at 0.2239 0.4814 0.1347; neighbours 1 P at 1.48 Å, 2 Li at 1.95–2.04 Å
O ×1 at 0.2418 0.4613 0.6553; neighbours 1 P at 1.48 Å, 2 Li at 1.99–2.13 Å
O ×1 at 0.7756 0.5602 0.3584; neighbours 1 Cr at 1.63 Å, 3 Li at 2.04–2.35 Å
O ×1 at 0.7604 0.5627 0.8445; neighbours 1 Cr at 1.60 Å, 1 Li at 2.13 Å
O ×1 at 0.8075 0.4172 0.1557; neighbours 1 Cr at 1.61 Å, 2 Li at 2.06–2.14 Å
O ×1 at 0.7051 0.4301 0.6393; neighbours 1 Cr at 1.61 Å, 2 Li at 1.96–2.47 Å
O ×1 at 0.4644 0.2966 0.2588; neighbours 2 Cr at 1.77–1.83 Å, 1 Li at 2.05 Å
O ×1 at 0.4120 0.3003 0.4767; neighbours 1 Cr at 1.63 Å, 2 Li at 2.07–2.09 Å
O ×1 at 0.1144 0.1658 0.3285; neighbours 1 P at 1.56 Å, 1 Cr at 1.82 Å
O ×1 at 0.4989 0.2196 0.7885; neighbours 1 P at 1.55 Å, 1 Cr at 1.82 Å, 1 Li at 2.32 Å
O ×1 at 0.4543 0.2989 0.9785; neighbours 1 P at 1.50 Å, 3 Li at 1.99–2.39 Å
O ×1 at 0.1745 0.1848 0.8508; neighbours 2 P at 1.57 Å
O ×1 at 0.9664 0.2833 0.4894; neighbours 1 P at 1.51 Å, 3 Li at 1.94–2.39 Å
O ×1 at 0.7636 0.1832 0.3267; neighbours 1 P at 1.56 Å, 1 Cr at 1.82 Å
O ×1 at 0.9216 0.2929 0.9629; neighbours 1 P at 1.50 Å, 2 Li at 1.92–2.01 Å
O ×1 at 0.8908 0.2402 0.7695; neighbours 1 P at 1.57 Å, 1 Cr at 1.83 Å, 1 Li at 2.04 Å
O ×1 at 0.1216 0.0508 0.0982; neighbours 1 P at 1.49 Å, 2 Li at 1.95–1.99 Å
O ×1 at 0.1468 0.0224 0.6165; neighbours 1 P at 1.48 Å, 2 Li at 1.95 Å
O ×1 at 0.5727 0.0079 0.1196; neighbours 1 P at 1.47 Å, 1 Li at 1.89 Å
O ×1 at 0.6004 0.0231 0.6042; neighbours 1 P at 1.47 Å, 1 Li at 1.86 Å
Volume 216.8 Å³ per formula unit, formation energy -4648 kJ/mol

---

Li2CrSnP2O8
Space group P1 (No. 1), 28 atoms in the conventional cell
Cell: a = 4.744 Å, b = 7.336 Å, c = 10.430 Å, α = 74.35 °, β = 85.71 °, γ = 84.55 °
Li ×1 at 0.0421 0.9504 0.0045; neighbours 5 O at 1.91–2.47 Å
Li ×1 at 0.9079 0.4031 0.9661; neighbours 4 O at 1.87–2.07 Å
Li ×1 at 0.5689 0.0180 0.5237; neighbours 5 O at 2.00–2.47 Å
Li ×1 at 0.4683 0.5218 0.4977; neighbours 3 O at 1.98–2.01 Å
Cr ×1 at 0.5141 0.8022 0.2447; neighbours 5 O at 1.98–2.49 Å
Cr ×1 at 0.4923 0.2029 0.7587; neighbours 5 O at 2.00–2.44 Å
Sn ×1 at 0.8312 0.3035 0.2738; neighbours 4 O at 2.11–2.52 Å
Sn ×1 at 0.1796 0.7151 0.7345; neighbours 4 O at 2.17–2.36 Å
P ×1 at 0.3515 0.2081 0.0629; neighbours 4 O at 1.51–1.55 Å
P ×1 at 0.9265 0.7945 0.4314; neighbours 4 O at 1.53–1.56 Å
P ×1 at 0.0803 0.2131 0.5704; neighbours 4 O at 1.53–1.56 Å
P ×1 at 0.6422 0.7996 0.9368; neighbours 4 O at 1.52–1.56 Å
O ×1 at 0.7293 0.7513 0.0816; neighbours 1 P at 1.53 Å, 1 Cr at 2.02 Å, 1 Li at 2.14 Å
O ×1 at 0.6635 0.2296 0.0707; neighbours 1 P at 1.51 Å, 1 Li at 1.87 Å, 1 Sn at 2.52 Å
O ×1 at 0.2693 0.0060 0.1314; neighbours 1 P at 1.53 Å, 1 Li at 1.91 Å, 1 Cr at 1.98 Å
O ×1 at 0.1653 0.3483 0.1265; neighbours 1 P at 1.55 Å, 1 Li at 2.07 Å, 1 Sn at 2.11 Å
O ×1 at 0.7878 0.6435 0.3841; neighbours 1 P at 1.54 Å, 1 Li at 1.98 Å, 1 Cr at 2.06 Å
O ×1 at 0.7952 0.9893 0.3486; neighbours 1 P at 1.56 Å, 1 Li at 2.10 Å, 1 Sn at 2.24 Å, 1 Cr at 2.49 Å
O ×1 at 0.2492 0.7685 0.4136; neighbours 1 P at 1.53 Å, 1 Li at 2.01 Å, 1 Cr at 2.06 Å
O ×1 at 0.1727 0.2402 0.4232; neighbours 1 P at 1.53 Å, 1 Sn at 2.26 Å, 1 Li at 2.47 Å
O ×1 at 0.8357 0.7850 0.5775; neighbours 1 P at 1.54 Å, 1 Li at 2.00 Å, 1 Sn at 2.32 Å
O ×1 at 0.7556 0.2163 0.5891; neighbours 1 P at 1.54 Å, 1 Li at 2.06 Å, 1 Cr at 2.07 Å
O ×1 at 0.2301 0.0213 0.6493; neighbours 1 P at 1.56 Å, 1 Li at 2.00 Å, 1 Sn at 2.21 Å, 1 Cr at 2.44 Å
O ×1 at 0.2024 0.3627 0.6254; neighbours 1 P at 1.54 Å, 1 Li at 1.98 Å, 1 Cr at 2.07 Å
O ×1 at 0.8070 0.6549 0.8678; neighbours 1 P at 1.56 Å, 1 Li at 1.89 Å, 1 Sn at 2.17 Å
O ×1 at 0.7483 0.9965 0.8673; neighbours 1 P at 1.54 Å, 1 Cr at 2.00 Å, 1 Li at 2.01 Å
O ×1 at 0.3256 0.7987 0.9213; neighbours 1 P at 1.52 Å, 1 Li at 1.97 Å, 1 Sn at 2.36 Å
O ×1 at 0.2582 0.2555 0.9172; neighbours 1 P at 1.55 Å, 2 Li at 2.01–2.47 Å, 1 Cr at 2.03 Å
Volume 173.7 Å³ per formula unit, formation energy -3156 kJ/mol